Relaxed crystal structures (computed, machine-learned potential, ±6 kJ/mol per atom)

Np2Co17
Space group P6_3/mmc (No. 194), 38 atoms in the conventional cell
Cell: a = 8.255 Å, c = 8.017 Å
Np ×2; neighbours 18 Co at 2.91–3.23 Å, 2 Np at 4.01 Å
Np ×2; neighbours 20 Co at 2.83–3.11 Å
Co ×4; neighbours 13 Co at 2.36–2.67 Å, 1 Np at 2.83 Å
Co ×6; neighbours 10 Co at 2.38–2.52 Å, 2 Np at 3.11 Å
Co ×12; neighbours 10 Co at 2.32–2.67 Å, 2 Np at 2.91–2.98 Å
Co ×12; neighbours 9 Co at 2.40–2.60 Å, 3 Np at 2.98–3.23 Å
Volume 236.6 Å³ per formula unit, formation energy -79 kJ/mol

LuRe2
Space group P6_3/mmc (No. 194), 12 atoms in the conventional cell
Cell: a = 5.333 Å, c = 8.692 Å
Lu ×4; neighbours 12 Re at 3.10–3.13 Å, 4 Lu at 3.26 Å
Re ×2; neighbours 6 Re at 2.69 Å, 6 Lu at 3.13 Å
Re ×6; neighbours 6 Re at 2.60–2.74 Å, 6 Lu at 3.10–3.13 Å
Volume 53.5 Å³ per formula unit, formation energy -82 kJ/mol

Li6Sn3VP6O24
Space group P1 (No. 1), 40 atoms in the conventional cell
Cell: a = 8.509 Å, b = 8.562 Å, c = 8.765 Å, α = 61.67 °, β = 62.99 °, γ = 61.11 °
Li ×1; neighbours 4 O at 1.93–2.15 Å
Li ×1; neighbours 5 O at 1.94–2.36 Å
Li ×1; neighbours 3 O at 1.92–2.09 Å
Li ×1; neighbours 5 O at 2.11–2.29 Å
Li ×1; neighbours 4 O at 1.84–2.37 Å
Li ×1; neighbours 4 O at 1.92–2.24 Å
V ×1; neighbours 6 O at 2.12–2.24 Å
Sn ×1; neighbours 6 O at 1.97–2.03 Å
Sn ×1; neighbours 6 O at 2.01–2.06 Å
Sn ×1; neighbours 6 O at 2.28–2.91 Å
P ×1; neighbours 4 O at 1.50–1.57 Å
P ×1; neighbours 4 O at 1.52–1.56 Å
P ×1; neighbours 4 O at 1.50–1.56 Å
P ×1; neighbours 4 O at 1.51–1.57 Å
P ×1; neighbours 4 O at 1.51–1.57 Å
P ×1; neighbours 4 O at 1.52–1.56 Å
O ×1; neighbours 1 P at 1.54 Å, 1 Sn at 2.01 Å
O ×1; neighbours 1 P at 1.57 Å, 1 Sn at 2.04 Å, 1 Li at 2.15 Å
O ×1; neighbours 1 P at 1.57 Å, 1 Li at 1.93 Å, 1 Sn at 2.03 Å
O ×1; neighbours 1 P at 1.57 Å, 1 Sn at 2.06 Å, 1 Li at 2.36 Å
O ×1; neighbours 1 P at 1.55 Å, 1 Li at 2.00 Å, 1 Sn at 2.04 Å
O ×1; neighbours 1 P at 1.50 Å, 1 Li at 2.12 Å, 1 V at 2.12 Å
O ×1; neighbours 1 P at 1.53 Å, 1 Sn at 1.97 Å
O ×1; neighbours 1 P at 1.56 Å, 1 Sn at 2.05 Å, 2 Li at 2.09–2.36 Å
O ×1; neighbours 1 P at 1.56 Å, 1 Li at 2.05 Å, 1 Sn at 2.06 Å
O ×1; neighbours 1 P at 1.51 Å, 1 Sn at 1.98 Å
O ×1; neighbours 1 P at 1.54 Å, 2 Li at 2.06–2.15 Å, 1 V at 2.24 Å
O ×1; neighbours 1 P at 1.55 Å, 1 Sn at 2.01 Å, 1 Li at 2.29 Å
O ×1; neighbours 1 P at 1.53 Å, 1 Li at 1.97 Å, 1 V at 2.18 Å, 1 Sn at 2.91 Å
O ×1; neighbours 1 P at 1.56 Å, 1 Sn at 2.01 Å, 1 Li at 2.37 Å
O ×1; neighbours 1 P at 1.50 Å, 1 V at 2.13 Å
O ×1; neighbours 1 P at 1.52 Å, 2 Li at 1.92–2.25 Å, 1 Sn at 2.59 Å
O ×1; neighbours 1 P at 1.51 Å, 1 Li at 1.92 Å, 1 Sn at 2.39 Å
O ×1; neighbours 1 P at 1.51 Å, 1 Li at 1.89 Å, 1 V at 2.17 Å
O ×1; neighbours 1 P at 1.56 Å, 1 Li at 1.94 Å, 1 Sn at 2.01 Å
O ×1; neighbours 1 P at 1.53 Å, 1 Li at 2.24 Å, 1 Sn at 2.33 Å
O ×1; neighbours 1 P at 1.52 Å, 2 Li at 1.94–2.11 Å
O ×1; neighbours 1 P at 1.52 Å, 2 Li at 1.87–2.27 Å, 1 V at 2.22 Å
O ×1; neighbours 1 P at 1.53 Å, 1 Li at 1.84 Å, 1 Sn at 2.28 Å
O ×1; neighbours 1 P at 1.51 Å, 1 Li at 2.00 Å, 1 Sn at 2.30 Å
Volume 470.7 Å³ per formula unit, formation energy -9321 kJ/mol

Mg6LaV
Space group Pm (No. 6), 8 atoms in the conventional cell
Cell: a = 6.461 Å, b = 4.996 Å, c = 6.467 Å, β = 111.74 °
La ×1; neighbours 12 Mg at 3.13–3.78 Å, 2 V at 3.20 Å, 2 La at 5.00 Å
Mg ×1; neighbours 6 Mg at 3.00–3.33 Å, 2 V at 3.22–3.27 Å, 2 La at 3.35 Å
Mg ×1; neighbours 8 Mg at 3.04–3.33 Å, 1 V at 3.06 Å, 2 La at 3.35 Å
Mg ×1; neighbours 2 V at 3.15–3.33 Å, 8 Mg at 3.26–3.30 Å, 2 La at 3.68 Å
Mg ×1; neighbours 7 Mg at 3.00–3.36 Å, 2 La at 3.13–3.39 Å, 2 V at 3.26 Å
Mg ×1; neighbours 2 V at 3.02 Å, 8 Mg at 3.04–3.39 Å, 2 La at 3.54–3.78 Å
Mg ×1; neighbours 9 Mg at 3.04–3.39 Å, 2 La at 3.24–3.27 Å
V ×1; neighbours 9 Mg at 3.02–3.33 Å, 2 La at 3.20 Å
Volume 193.9 Å³ per formula unit, formation energy 138 kJ/mol

Ca3NdMn2O8
Space group P4mm (No. 99), 14 atoms in the conventional cell
Cell: a = 3.767 Å, c = 11.795 Å
Ca ×1; neighbours 9 O at 2.29–2.68 Å
Ca ×1; neighbours 9 O at 2.33–2.69 Å
Ca ×1; neighbours 9 O at 2.21–2.67 Å
Nd ×1; neighbours 9 O at 2.21–2.68 Å
Mn ×1; neighbours 6 O at 1.88–2.02 Å
Mn ×1; neighbours 6 O at 1.89–2.05 Å
O ×2; neighbours 2 Mn at 1.88 Å, 4 Ca at 2.45–2.52 Å
O ×2; neighbours 2 Mn at 1.89 Å, 2 Nd at 2.51 Å, 2 Ca at 2.61 Å
O ×1; neighbours 1 Mn at 2.05 Å, 1 Ca at 2.33 Å, 4 Nd at 2.68 Å
O ×1; neighbours 1 Mn at 1.90 Å, 5 Ca at 2.21–2.68 Å
O ×1; neighbours 1 Mn at 2.02 Å, 1 Nd at 2.21 Å, 4 Ca at 2.69 Å
O ×1; neighbours 1 Mn at 1.89 Å, 5 Ca at 2.29–2.67 Å
Volume 167.3 Å³ per formula unit, formation energy -3928 kJ/mol

K3PO4
Space group Pnma (No. 62), 32 atoms in the conventional cell
Cell: a = 11.107 Å, b = 8.008 Å, c = 5.918 Å
K ×8; neighbours 8 O at 2.71–3.44 Å
K ×4; neighbours 6 O at 2.54–2.85 Å
P ×4; neighbours 4 O at 1.54 Å
O ×4; neighbours 1 P at 1.55 Å, 5 K at 2.59–2.95 Å
O ×8; neighbours 1 P at 1.54 Å, 6 K at 2.74–3.44 Å
O ×4; neighbours 1 P at 1.55 Å, 5 K at 2.54–2.80 Å
Volume 131.6 Å³ per formula unit, formation energy -1925 kJ/mol

NaMnCPO7
Space group P-1 (No. 2), 44 atoms in the conventional cell
Cell: a = 7.570 Å, b = 7.975 Å, c = 10.238 Å, α = 103.85 °, β = 109.37 °, γ = 101.25 °
Na ×2; neighbours 5 O at 2.24–3.01 Å
Na ×2; neighbours 7 O at 2.24–2.85 Å
Mn ×2; neighbours 6 O at 1.88–1.92 Å, 1 C at 2.34 Å
Mn ×2; neighbours 6 O at 1.86–1.95 Å, 1 C at 2.34 Å
P ×2; neighbours 4 O at 1.52–1.54 Å
P ×2; neighbours 4 O at 1.52–1.54 Å
C ×2; neighbours 3 O at 1.21–1.33 Å, 1 Mn at 2.34 Å
C ×2; neighbours 3 O at 1.21–1.33 Å, 1 Mn at 2.34 Å
O ×2; neighbours 1 C at 1.21 Å, 1 Na at 2.24 Å
O ×2; neighbours 1 C at 1.21 Å, 1 Na at 2.24 Å
O ×2; neighbours 1 C at 1.32 Å, 1 Mn at 1.89 Å
O ×2; neighbours 1 C at 1.33 Å, 1 Mn at 1.90 Å, 1 Na at 2.55 Å
O ×2; neighbours 1 C at 1.32 Å, 1 Mn at 1.88 Å
O ×2; neighbours 1 C at 1.33 Å, 1 Mn at 1.91 Å, 2 Na at 2.48–2.85 Å
O ×2; neighbours 1 P at 1.54 Å, 1 Mn at 1.89 Å, 2 Na at 2.60–3.01 Å
O ×2; neighbours 1 P at 1.54 Å, 1 Mn at 1.89 Å, 1 Na at 2.34 Å
O ×2; neighbours 1 P at 1.54 Å, 1 Mn at 1.88 Å, 1 Na at 2.55 Å
O ×2; neighbours 1 P at 1.53 Å, 1 Mn at 1.86 Å
O ×2; neighbours 1 P at 1.52 Å, 1 Mn at 1.92 Å, 1 Na at 2.40 Å
O ×2; neighbours 1 P at 1.54 Å, 1 Mn at 1.95 Å, 1 Na at 2.49 Å
O ×2; neighbours 1 P at 1.53 Å, 1 Mn at 1.89 Å, 1 Na at 2.71 Å
O ×2; neighbours 1 P at 1.52 Å, 1 Mn at 1.88 Å
Volume 135.0 Å³ per formula unit, formation energy -2139 kJ/mol

Sr5Cr2N6
Space group C2/c (No. 15), 52 atoms in the conventional cell
Cell: a = 10.239 Å, b = 6.496 Å, c = 13.478 Å, β = 101.57 °
Sr ×8; neighbours 6 N at 2.65–3.02 Å
Sr ×8; neighbours 5 N at 2.51–2.64 Å
Sr ×4; neighbours 6 N at 2.54–3.05 Å
Cr ×8; neighbours 4 N at 1.77–1.94 Å, 1 Cr at 2.41 Å
N ×8; neighbours 1 Cr at 1.77 Å, 5 Sr at 2.51–2.78 Å
N ×8; neighbours 1 Cr at 1.85 Å, 5 Sr at 2.54–2.90 Å
N ×8; neighbours 2 Cr at 1.87–1.94 Å, 4 Sr at 2.58–3.05 Å
Volume 219.6 Å³ per formula unit, formation energy -1029 kJ/mol

* * *

Relaxed crystal structures (±0.05 eV per atom)

Nd2Ni5B4
Space group C2/m (No. 12), 22 atoms in the conventional cell
Cell: a = 9.751 Å, b = 5.065 Å, c = 6.728 Å, β = 125.40 °
Nd ×4 at 0.7733 0.5000 0.8505; neighbours 6 B at 2.84–3.19 Å, 11 Ni at 2.92–3.35 Å, 4 Nd at 3.42–4.64 Å
Ni ×8 at 0.9244 0.7486 0.6284; neighbours 4 B at 2.02–2.20 Å, 5 Ni at 2.51–2.85 Å, 4 Nd at 2.92–3.25 Å
Ni ×2 at 0.0000 0.0000 0.0000; neighbours 2 B at 2.04 Å, 4 Ni at 2.51 Å, 6 Nd at 3.12–3.35 Å
B ×4 at 0.4016 0.0000 0.3584; neighbours 2 B at 1.67–1.75 Å, 4 Ni at 2.07–2.11 Å, 3 Nd at 2.88–2.92 Å
B ×4 at 0.7775 0.0000 0.6620; neighbours 1 B at 1.67 Å, 5 Ni at 2.02–2.20 Å, 3 Nd at 2.84–3.19 Å
Volume 135.4 Å³ per formula unit, formation energy -5.30 eV per formula unit

---

Y2Fe15Ga2
Space group R-3m (No. 166), 57 atoms in the conventional cell
Cell: a = 8.513 Å, c = 12.492 Å
Y ×6 at 0.6667 0.3333 0.9872; neighbours 18 Fe at 2.98–3.33 Å, 1 Ga at 3.03 Å, 1 Y at 3.84 Å
Ga ×6 at 0.6667 0.3333 0.2301; neighbours 1 Ga at 2.58 Å, 12 Fe at 2.58–2.88 Å, 1 Y at 3.03 Å
Fe ×9 at 0.1667 0.3333 0.8333; neighbours 8 Fe at 2.46 Å, 2 Ga at 2.58 Å, 2 Y at 3.33 Å
Fe ×18 at 0.3028 0.0000 0.0000; neighbours 9 Fe at 2.46–3.36 Å, 2 Ga at 2.88 Å, 2 Y at 2.98 Å
Fe ×18 at 0.5001 0.0002 0.8423; neighbours 8 Fe at 2.46–2.59 Å, 1 Ga at 2.62 Å, 3 Y at 3.05–3.25 Å
Volume 261.3 Å³ per formula unit, formation energy -0.84 eV per formula unit